Crystal structure (computed, ±1.2 kcal/mol per atom)

### CuH6N4O4
Space group P-1 (No. 2), 15 atoms in the conventional cell
Cell: a = 4.414 Å, b = 5.452 Å, c = 5.988 Å, α = 78.52 °, β = 75.71 °, γ = 80.96 °
Cu ×1 at 0.0000 0.0000 0.0000; neighbours 4 N at 1.98–2.06 Å
H ×2 at 0.8721 0.2219 0.6137; neighbours 1 N at 1.02 Å
H ×2 at 0.8860 0.4356 0.7668; neighbours 1 N at 1.02 Å
H ×2 at 0.7888 0.7065 0.3761; neighbours 1 N at 1.02 Å
N ×2 at 0.6075 0.1904 0.1839; neighbours 2 O at 1.24 Å, 1 Cu at 2.06 Å
N ×2 at 0.0082 0.7340 0.2770; neighbours 3 H at 1.02 Å, 1 Cu at 1.98 Å
O ×2 at 0.6396 0.7519 0.8891; neighbours 1 N at 1.25 Å
O ×2 at 0.6161 0.2592 0.3673; neighbours 1 N at 1.24 Å
Volume 136.0 Å³ per formula unit, formation energy -122 kcal/mol


Crystal structures (±5 kJ/mol per atom)

Cu2H3NO6
Space group P2_1 (No. 4), 24 atoms in the conventional cell
Cell: a = 5.499 Å, b = 5.656 Å, c = 7.600 Å, β = 101.10 °
Cu ×2 at 0.5001 0.5751 0.9969; neighbours 4 O at 1.80–1.85 Å
Cu ×2 at 0.9985 0.3248 0.0080; neighbours 4 O at 1.86 Å
H ×2 at 0.4575 0.0993 0.5132; neighbours 1 O at 0.97 Å
H ×2 at 0.8365 0.3780 0.5883; neighbours 1 N at 1.07 Å
H ×2 at 0.5631 0.3977 0.3519; neighbours 1 O at 0.98 Å
N ×2 at 0.0240 0.3250 0.5895; neighbours 1 H at 1.07 Å, 2 O at 1.21–1.23 Å
O ×2 at 0.6101 0.3275 0.1388; neighbours 2 Cu at 1.80 Å
O ×2 at 0.7920 0.5726 0.9106; neighbours 3 Cu at 1.85–1.87 Å
O ×2 at 0.2097 0.5767 0.0856; neighbours 3 Cu at 1.85 Å
O ×2 at 0.0672 0.2881 0.4411; neighbours 1 N at 1.21 Å
O ×2 at 0.1770 0.3055 0.7304; neighbours 1 N at 1.23 Å
O ×2 at 0.5624 0.4294 0.4791; neighbours 2 H at 0.97 Å
Volume 116.0 Å³ per formula unit, formation energy -646 kJ/mol

---

CuH3N3O6
Space group P2_1/c (No. 14), 52 atoms in the conventional cell
Cell: a = 6.527 Å, b = 8.386 Å, c = 9.634 Å, β = 96.95 °
Cu ×4 at 0.4367 0.0875 0.3381; neighbours 1 N at 1.95 Å, 4 O at 1.96–2.28 Å
H ×4 at 0.2110 0.1454 0.1119; neighbours 1 N at 1.02 Å
H ×4 at 0.1636 0.9646 0.1674; neighbours 1 N at 1.02 Å
H ×4 at 0.0690 0.1217 0.2396; neighbours 1 N at 1.02 Å
N ×4 at 0.1944 0.0790 0.1983; neighbours 3 H at 1.02 Å, 1 Cu at 1.95 Å
N ×4 at 0.1653 0.8500 0.5148; neighbours 3 O at 1.22–1.30 Å
N ×4 at 0.3639 0.4114 0.3571; neighbours 3 O at 1.22–1.27 Å
O ×4 at 0.3402 0.9209 0.5059; neighbours 1 N at 1.30 Å, 2 Cu at 1.96–2.28 Å
O ×4 at 0.0316 0.8603 0.4151; neighbours 1 N at 1.22 Å
O ×4 at 0.1460 0.7778 0.6239; neighbours 1 N at 1.23 Å
O ×4 at 0.4461 0.3924 0.2452; neighbours 1 N at 1.27 Å, 1 Cu at 2.01 Å
O ×4 at 0.3315 0.2863 0.4248; neighbours 1 N at 1.27 Å, 1 Cu at 2.02 Å
O ×4 at 0.3187 0.5424 0.3982; neighbours 1 N at 1.22 Å
Volume 130.9 Å³ per formula unit, formation energy -521 kJ/mol

---

CuH12N2O12
Space group P-1 (No. 2), 54 atoms in the conventional cell
Cell: a = 5.812 Å, b = 7.543 Å, c = 11.224 Å, α = 106.10 °, β = 96.25 °, γ = 99.70 °
Cu ×2 at 0.8332 0.8532 0.7716; neighbours 6 O at 1.96–2.34 Å
H ×2 at 0.7663 0.0609 0.9827; neighbours 1 O at 0.98 Å
H ×2 at 0.8470 0.1864 0.8971; neighbours 1 O at 0.98 Å
H ×2 at 0.3650 0.6239 0.6580; neighbours 1 O at 0.97 Å
H ×2 at 0.3875 0.7981 0.6088; neighbours 1 O at 0.96 Å
H ×2 at 0.7978 0.5158 0.6325; neighbours 1 O at 0.98 Å
H ×2 at 0.8409 0.6553 0.5547; neighbours 1 O at 0.97 Å
H ×2 at 0.3122 0.8974 0.8137; neighbours 1 O at 0.97 Å
H ×2 at 0.2651 0.0982 0.8713; neighbours 1 O at 0.98 Å
H ×2 at 0.6061 0.6490 0.8854; neighbours 1 O at 0.98 Å
H ×2 at 0.8518 0.5842 0.8725; neighbours 1 O at 0.98 Å
H ×2 at 0.0352 0.0472 0.6411; neighbours 1 O at 0.98 Å
H ×2 at 0.7859 0.0999 0.6469; neighbours 1 O at 0.98 Å
N ×2 at 0.2148 0.4483 0.8727; neighbours 3 O at 1.24–1.26 Å
N ×2 at 0.4171 0.2356 0.6115; neighbours 3 O at 1.24–1.26 Å
O ×2 at 0.7538 0.0651 0.8955; neighbours 2 H at 0.98 Å, 1 Cu at 1.96 Å
O ×2 at 0.4340 0.7573 0.6803; neighbours 2 H at 0.96 Å, 1 Cu at 2.34 Å
O ×2 at 0.8922 0.6376 0.6353; neighbours 2 H at 0.97 Å, 1 Cu at 2.01 Å
O ×2 at 0.2139 0.9660 0.8665; neighbours 2 H at 0.97 Å, 1 Cu at 2.26 Å
O ×2 at 0.7725 0.6909 0.8797; neighbours 2 H at 0.98 Å, 1 Cu at 1.97 Å
O ×2 at 0.8723 0.0007 0.6499; neighbours 2 H at 0.98 Å, 1 Cu at 1.99 Å
O ×2 at 0.3509 0.3379 0.8725; neighbours 1 N at 1.24 Å
O ×2 at 0.2939 0.6159 0.8806; neighbours 1 N at 1.24 Å
O ×2 at 0.9942 0.3930 0.8641; neighbours 1 N at 1.26 Å
O ×2 at 0.3358 0.0789 0.6215; neighbours 1 N at 1.24 Å
O ×2 at 0.6348 0.2803 0.6083; neighbours 1 N at 1.26 Å
O ×2 at 0.2850 0.3487 0.6045; neighbours 1 N at 1.25 Å
Volume 229.8 Å³ per formula unit, formation energy -2303 kJ/mol